Crystal structure (computed, from a machine-learned potential, ±0.03 eV per atom)

### Na15Mg2Nb10Si15P3O72
Space group P1 (No. 1), 117 atoms in the conventional cell
Cell: a = 8.877 Å, b = 8.884 Å, c = 21.953 Å, α = 89.76 °, β = 89.85 °, γ = 60.04 °
Na: neighbours 6 to 8 O at 2.25–3.02 Å
Mg: neighbours 6 O at 1.97–2.31 Å
Nb: neighbours 6 O at 1.86–2.17 Å
Si: neighbours 4 O at 1.56–1.67 Å
P: neighbours 4 O at 1.50–1.56 Å
O: neighbours 0 to 1 Si at 1.56–1.67 Å, 0 to 1 Nb at 1.86–2.17 Å, 0 to 1 P at 1.50–1.56 Å, 0 to 3 Na at 2.25–3.02 Å, 0 to 1 Mg at 1.97–2.31 Å
Volume 1499.8 Å³ per formula unit, formation energy -332.71 eV per formula unit